## Lowest-energy products of mixtures of solids, 0 K (calculated)

MgBr2 + Ca → Mg + CaBr2   -1.66 ± 0.08 eV
4 Tb2Se3 + As2Se3 → 2 As + Tb8Se15   -0.31 ± 1 eV
2 CeTe2 + Be → BeTe + Ce2Te3   -0.65 ± 0.3 eV


MnBr2 + WBr6: no products of lower energy found

3 SnTe + 4 Tl -> 2 Sn + Tl4SnTe3
Formation energies (kJ/mol): SnTe -56.8; Tl 0.0; Sn 0.0; Tl4SnTe3 -213.0.
ΔE = 2×(0.0) + 1×(-213.0) − 3×(-56.8) − 4×(0.0) ≈ -43 ± 40 kJ/mol

LuCl3 + TaCl5: no products of lower energy found

HCl + SnCl4: no products of lower energy found

2 PaBr5 + Zn -> 2 PaBr4 + ZnBr2
Formation energies (kJ/mol): PaBr5 -895; Zn 0; PaBr4 -818; ZnBr2 -320.
ΔE = 2×(-818) + 1×(-320) − 2×(-895) − 1×(0) = -166 ± 20 kJ/mol

ZnTe + Mg -> Zn + MgTe
Formation energies (kJ/mol): ZnTe -117.2; Mg 0.0; Zn 0.0; MgTe -207.5.
ΔE = 1×(0.0) + 1×(-207.5) − 1×(-117.2) − 1×(0.0) ≈ -90 ± 11 kJ/mol


MnBr2 + Zn: no products of lower energy found

3 PtF4 + 4 Fe -> 3 Pt + 4 FeF3
Formation energies (eV): PtF4 −6.27; Fe 0.00; Pt 0.00; FeF3 −10.33.
ΔE = 3×(0.00) + 4×(−10.33) − 3×(−6.27) − 4×(0.00) = −22.51 ± 0.4 eV

Pm2O3 + Tb2O3: no products of lower energy found

3 AgF + Tb -> 3 Ag + TbF3
Formation energies (eV): AgF −2.115; Tb 0.000; Ag 0.000; TbF3 −17.602.
ΔE = 3×(0.000) + 1×(−17.602) − 3×(−2.115) − 1×(0.000) ≈ −11.26 ± 0.14 eV

3 MnF4 + 4 La -> 3 Mn + 4 LaF3
Formation energies (eV): MnF4 −11.490; La 0.000; Mn 0.000; LaF3 −17.874.
ΔE = 3×(0.000) + 4×(−17.874) − 3×(−11.490) − 4×(0.000) ≈ −37.03 ± 0.4 eV

HfCl4 + ScCl3: no products of lower energy found